Relaxed crystal structures (computed, from a machine-learned potential, ±1.5 kcal/mol per atom)

### Li15Mn2O12
Space group P1 (No. 1), 29 atoms in the conventional cell
Cell: a = 5.255 Å, b = 5.751 Å, c = 7.832 Å, α = 83.79 °, β = 89.17 °, γ = 89.48 °
Li ×1; neighbours 6 O at 2.12–2.29 Å
Li ×1; neighbours 4 O at 1.85–2.00 Å
Li ×1; neighbours 4 O at 1.88–2.46 Å
Li ×1; neighbours 4 O at 1.84–1.99 Å
Li ×1; neighbours 4 O at 1.86–1.95 Å
Li ×1; neighbours 4 O at 1.86–2.02 Å
Li ×1; neighbours 4 O at 1.88–1.97 Å
Li ×1; neighbours 6 O at 2.02–2.32 Å
Li ×1; neighbours 4 O at 1.84–1.98 Å
Li ×1; neighbours 4 O at 1.86–2.01 Å
Li ×1; neighbours 4 O at 1.85–2.01 Å
Li ×1; neighbours 4 O at 1.86–2.11 Å
Li ×1; neighbours 4 O at 1.83–2.04 Å
Li ×1; neighbours 4 O at 1.85–2.02 Å
Li ×1; neighbours 6 O at 2.06–2.27 Å
Mn ×1; neighbours 6 O at 1.91–1.98 Å
Mn ×1; neighbours 6 O at 1.85–1.97 Å
O ×1; neighbours 6 Li at 1.90–2.14 Å, 1 Mn at 1.97 Å
O ×1; neighbours 5 Li at 1.83–2.16 Å, 1 Mn at 1.85 Å
O ×1; neighbours 6 Li at 1.85–2.27 Å, 1 Mn at 1.93 Å
O ×1; neighbours 5 Li at 1.84–2.32 Å, 1 Mn at 1.91 Å
O ×1; neighbours 6 Li at 1.86–2.29 Å, 1 Mn at 1.95 Å
O ×1; neighbours 5 Li at 1.86–2.13 Å, 1 Mn at 1.91 Å
O ×1; neighbours 6 Li at 1.86–2.26 Å, 1 Mn at 1.98 Å
O ×1; neighbours 5 Li at 1.86–2.12 Å, 1 Mn at 1.95 Å
O ×1; neighbours 5 Li at 1.86–2.06 Å, 1 Mn at 1.96 Å
O ×1; neighbours 6 Li at 1.85–2.27 Å, 1 Mn at 1.95 Å
O ×1; neighbours 1 Mn at 1.90 Å, 5 Li at 1.95–2.46 Å
O ×1; neighbours 6 Li at 1.84–2.18 Å, 1 Mn at 1.94 Å
Volume 235.2 Å³ per formula unit, formation energy -1350 kcal/mol

### Na6In2Nb6Si9S3O48
Space group P1 (No. 1), 222 atoms in the conventional cell
Cell: a = 8.855 Å, b = 15.270 Å, c = 22.184 Å, α = 89.78 °, β = 89.92 °, γ = 90.00 °
Na: neighbours 5 to 8 O at 2.23–3.04 Å
Nb: neighbours 6 O at 1.83–2.34 Å
In: neighbours 6 O at 2.00–2.45 Å
Si: neighbours 4 O at 1.57–1.70 Å
S: neighbours 4 O at 1.44–1.52 Å
O: neighbours 0 to 1 Si at 1.57–1.70 Å, 0 to 1 Nb at 1.83–2.34 Å, 0 to 1 S at 1.44–1.52 Å, 0 to 1 In at 2.00–2.45 Å, 0 to 3 Na at 2.23–3.04 Å
Volume 999.8 Å³ per formula unit, formation energy -4426 kcal/mol

### SrCu2Sb2
Space group P4/nmm (No. 129), 10 atoms in the conventional cell
Cell: a = 4.505 Å, c = 10.838 Å
Sr ×2; neighbours 9 Sb at 3.39–3.98 Å, 8 Cu at 3.42–3.47 Å, 4 Sr at 4.51 Å
Cu ×2; neighbours 5 Sb at 2.54–2.69 Å, 4 Sr at 3.47 Å
Cu ×2; neighbours 4 Sb at 2.66 Å, 4 Cu at 3.19 Å, 4 Sr at 3.42 Å
Sb ×2; neighbours 5 Cu at 2.54–2.66 Å, 5 Sr at 3.39–3.98 Å
Sb ×2; neighbours 4 Cu at 2.69 Å, 4 Sb at 3.19 Å, 4 Sr at 3.63 Å
Volume 110.0 Å³ per formula unit, formation energy -64 kcal/mol

### Ba3MgCoNb2O9
Space group P-1 (No. 2), 16 atoms in the conventional cell
Cell: a = 5.644 Å, b = 6.012 Å, c = 7.814 Å, α = 104.42 °, β = 90.63 °, γ = 117.86 °
Ba ×2; neighbours 10 O at 2.74–3.22 Å
Ba ×1; neighbours 12 O at 2.79–3.44 Å
Mg ×1; neighbours 6 O at 2.03–2.25 Å
Nb ×2; neighbours 6 O at 1.94–2.09 Å
Co ×1; neighbours 4 O at 2.03–2.12 Å
O ×1; neighbours 2 Nb at 2.05 Å, 4 Ba at 2.86–3.01 Å
O ×2; neighbours 1 Nb at 1.94 Å, 1 Mg at 2.25 Å, 4 Ba at 2.74–3.44 Å
O ×1; neighbours 2 Nb at 2.04 Å, 4 Ba at 2.87–3.01 Å
O ×2; neighbours 1 Nb at 2.01 Å, 1 Mg at 2.03 Å, 1 Co at 2.12 Å, 3 Ba at 2.79–3.22 Å
O ×2; neighbours 1 Co at 2.03 Å, 1 Nb at 2.04 Å, 1 Mg at 2.04 Å, 3 Ba at 2.84–3.17 Å
O ×1; neighbours 2 Nb at 2.09 Å, 4 Ba at 2.82–2.84 Å
Volume 224.5 Å³ per formula unit, formation energy -999 kcal/mol

### La2UAs3
Space group Immm (No. 71), 12 atoms in the conventional cell
Cell: a = 4.245 Å, b = 6.020 Å, c = 12.802 Å
La ×4; neighbours 6 As at 3.01–3.08 Å, 7 La at 4.24–4.31 Å, 5 U at 4.25–4.27 Å
U ×2; neighbours 6 As at 2.93–3.01 Å, 2 U at 4.25 Å, 10 La at 4.25–4.27 Å
As ×2; neighbours 2 U at 3.01 Å, 4 La at 3.02 Å
As ×4; neighbours 2 U at 2.93 Å, 4 La at 3.01–3.08 Å
Volume 163.6 Å³ per formula unit, formation energy -214 kcal/mol

### Li7Co3Mn2O12
Space group C2 (No. 5), 48 atoms in the conventional cell
Cell: a = 9.501 Å, b = 8.426 Å, c = 4.869 Å, β = 99.43 °
Li ×4; neighbours 6 O at 1.99–2.24 Å
Li ×4; neighbours 6 O at 1.97–2.15 Å
Li ×4; neighbours 6 O at 1.98–2.19 Å
Li ×2; neighbours 6 O at 1.96–2.08 Å
Mn ×2; neighbours 6 O at 1.87–1.92 Å
Mn ×2; neighbours 6 O at 1.83–1.97 Å
Co ×2; neighbours 6 O at 1.89–1.95 Å
Co ×2; neighbours 6 O at 1.89–1.94 Å
Co ×2; neighbours 6 O at 1.92–1.93 Å
O ×4; neighbours 1 Mn at 1.92 Å, 2 Co at 1.92–1.95 Å, 3 Li at 2.05–2.12 Å
O ×4; neighbours 2 Co at 1.89–1.92 Å, 4 Li at 1.96–2.01 Å
O ×4; neighbours 2 Mn at 1.90–1.97 Å, 1 Co at 1.94 Å, 3 Li at 2.10–2.24 Å
O ×4; neighbours 3 Co at 1.89–1.92 Å, 3 Li at 2.08–2.19 Å
O ×4; neighbours 2 Mn at 1.87–1.91 Å, 4 Li at 2.05–2.15 Å
O ×4; neighbours 1 Mn at 1.83 Å, 1 Co at 1.93 Å, 4 Li at 1.98–2.09 Å
Volume 192.2 Å³ per formula unit, formation energy -1086 kcal/mol